Crystal structures (calculated, ±5 kJ/mol per atom)

Rb2AgTmCl6
Space group Fm-3m (No. 225), 40 atoms in the conventional cell
Cell: a = 10.501 Å
Rb ×8 at 0.2500 0.7500 0.7500
Tm ×4 at 0.5000 0.0000 0.0000
Ag ×4 at 0.0000 0.0000 0.0000
Cl ×24 at 0.7450 0.5000 0.5000
Volume 289.5 Å³ per formula unit, formation energy -2050 kJ/mol

---

Ag2ReCl6
Space group R-3 (No. 148), 27 atoms in the conventional cell
Cell: a = 6.542 Å, c = 16.496 Å
Re ×3 at 0.3333 0.6667 0.1667
Ag ×6 at 0.0000 0.0000 0.2184
Cl ×18 at 0.0182 0.6203 0.2491
Volume 203.8 Å³ per formula unit, formation energy -637 kJ/mol

---

TlAgCl3
Space group P-1 (No. 2), 10 atoms in the conventional cell
Cell: a = 6.987 Å, b = 7.010 Å, c = 7.081 Å, α = 118.80 °, β = 90.87 °, γ = 118.84 °
Tl ×2 at 0.2429 0.4919 0.2459
Ag ×1 at 0.5000 0.0000 0.0000
Ag ×1 at 0.0000 0.0000 0.5000
Cl ×2 at 0.7086 0.9534 0.2334
Cl ×2 at 0.7692 0.0285 0.7907
Cl ×2 at 0.2227 0.4680 0.6948
Volume 126.0 Å³ per formula unit, formation energy -340 kJ/mol

---

Ag3YCl6
Space group R-3 (No. 148), 30 atoms in the conventional cell
Cell: a = 6.851 Å, c = 18.295 Å
Y ×3 at 0.0000 0.0000 0.0000
Ag ×6 at 0.3333 0.6667 0.8685
Ag ×3 at 0.6667 0.3333 0.8333
Cl ×18 at 0.0159 0.3680 0.7517
Volume 247.9 Å³ per formula unit, formation energy -1389 kJ/mol

---

Cs2AgCoF6
Space group Fm-3m (No. 225), 40 atoms in the conventional cell
Cell: a = 8.747 Å
Cs ×8 at 0.7500 0.7500 0.7500
Co ×4 at 0.5000 0.5000 0.0000
Ag ×4 at 0.0000 0.5000 0.0000
F ×24 at 0.7204 0.5000 0.0000
Volume 167.3 Å³ per formula unit, formation energy -2273 kJ/mol

---

Li2AgCoF6
Space group Fm-3m (No. 225), 40 atoms in the conventional cell
Cell: a = 8.202 Å
Li ×8 at 0.2500 0.7500 0.7500
Co ×4 at 0.0000 0.5000 0.0000
Ag ×4 at 0.0000 0.0000 0.0000
F ×24 at 0.7224 0.0000 0.0000
Volume 137.9 Å³ per formula unit, formation energy -1930 kJ/mol

---

Ag2MgCo6H4P6O24
Space group P1 (No. 1), 43 atoms in the conventional cell
Cell: a = 6.407 Å, b = 8.826 Å, c = 8.923 Å, α = 84.80 °, β = 73.57 °, γ = 74.98 °
Mg ×1 at 0.9130 0.6670 0.9933
Co ×1 at 0.7530 0.2217 0.7301
Co ×1 at 0.3802 0.8659 0.5640
Co ×1 at 0.9426 0.4779 0.7238
Co ×1 at 0.5929 0.1413 0.4621
Co ×1 at 0.2546 0.3594 0.0725
Co ×1 at 0.2130 0.7651 0.2877
Ag ×1 at 0.8194 0.5369 0.4509
Ag ×1 at 0.2374 0.4809 0.4764
P ×1 at 0.7093 0.8705 0.2150
P ×1 at 0.2535 0.1486 0.8067
P ×1 at 0.6064 0.4305 0.1839
P ×1 at 0.8717 0.8440 0.6519
P ×1 at 0.4214 0.5828 0.8112
P ×1 at 0.1161 0.1466 0.3809
H ×1 at 0.6355 0.1816 0.1466
H ×1 at 0.7666 0.9490 0.8835
H ×1 at 0.3746 0.8275 0.8642
H ×1 at 0.1821 0.0583 0.1473
O ×1 at 0.6875 0.8815 0.5709
O ×1 at 0.8223 0.9833 0.7714
O ×1 at 0.4246 0.7200 0.9086
O ×1 at 0.1569 0.0136 0.2553
O ×1 at 0.6122 0.3699 0.3489
O ×1 at 0.8836 0.7035 0.7667
O ×1 at 0.4140 0.6388 0.6481
O ×1 at 0.1323 0.2934 0.2845
O ×1 at 0.8126 0.4848 0.0949
O ×1 at 0.5895 0.2860 0.0932
O ×1 at 0.2691 0.9781 0.7795
O ×1 at 0.2552 0.1670 0.9753
O ×1 at 0.6987 0.0373 0.2546
O ×1 at 0.6891 0.8682 0.0478
O ×1 at 0.4519 0.2089 0.6943
O ×1 at 0.0297 0.2533 0.7797
O ×1 at 0.5264 0.7976 0.3275
O ×1 at 0.2128 0.5229 0.9043
O ×1 at 0.0930 0.8378 0.5281
O ×1 at 0.3839 0.5496 0.1845
O ×1 at 0.8861 0.1578 0.4964
O ×1 at 0.6261 0.4469 0.8125
O ×1 at 0.2938 0.0950 0.4695
O ×1 at 0.9459 0.7587 0.2060
Volume 467.3 Å³ per formula unit, formation energy -7718 kJ/mol

---

AgCo7La4Sm4O24
Space group P1 (No. 1), 40 atoms in the conventional cell
Cell: a = 7.601 Å, b = 7.631 Å, c = 7.643 Å, α = 90.78 °, β = 90.21 °, γ = 90.10 °
La ×1 at 0.2527 0.7710 0.2262
La ×1 at 0.7492 0.7257 0.2635
La ×1 at 0.7461 0.2385 0.2738
La ×1 at 0.2504 0.2783 0.7393
Sm ×1 at 0.2516 0.2737 0.2177
Sm ×1 at 0.2541 0.7671 0.7193
Sm ×1 at 0.7489 0.7260 0.7792
Sm ×1 at 0.7473 0.2143 0.7773
Co ×1 at 0.9991 0.4999 0.9965
Co ×1 at 0.5009 0.4999 0.9963
Co ×1 at 0.0002 0.9980 0.9983
Co ×1 at 0.4994 0.9978 0.9984
Co ×1 at 0.0003 0.5009 0.5033
Co ×1 at 0.4998 0.5005 0.5030
Co ×1 at 0.5002 0.0016 0.5025
Ag ×1 at 0.0004 0.0036 0.5003
O ×1 at 0.9710 0.4567 0.2482
O ×1 at 0.5292 0.4641 0.2490
O ×1 at 0.0533 0.0465 0.2331
O ×1 at 0.4513 0.0419 0.2498
O ×1 at 0.0371 0.5535 0.7514
O ×1 at 0.4629 0.5463 0.7501
O ×1 at 0.9452 0.9551 0.7651
O ×1 at 0.5505 0.9588 0.7511
O ×1 at 0.9642 0.7482 0.0390
O ×1 at 0.5371 0.7489 0.0321
O ×1 at 0.0274 0.2493 0.9559
O ×1 at 0.4705 0.2483 0.9634
O ×1 at 0.0525 0.7340 0.4615
O ×1 at 0.4543 0.7489 0.4678
O ×1 at 0.9473 0.2699 0.5563
O ×1 at 0.5460 0.2530 0.5469
O ×1 at 0.2503 0.5185 0.0346
O ×1 at 0.7496 0.4689 0.9533
O ×1 at 0.2506 0.9597 0.9522
O ×1 at 0.7489 0.0352 0.0378
O ×1 at 0.2506 0.4465 0.4683
O ×1 at 0.7494 0.5548 0.5300
O ×1 at 0.2663 0.0267 0.5595
O ×1 at 0.7341 0.9697 0.4485
Volume 443.2 Å³ per formula unit, formation energy -9435 kJ/mol